Median bond lengths in relaxed crystals (computed)

| bond | neighbours | average length, median (Å) | average length, middle 80% (Å) | crystals | example |
| --- | --- | --- | --- | --- | --- |
| Li–N | 1 | 2.00 | 1.92–2.09 | 6 | LiBa2N |
| Li–N | 2 | 1.95 | 1.90–2.11 | 50 | Li3SbN2 |
| Li–N | 3 | 2.08 | 2.01–2.15 | 88 | LiRuN |
| Li–N | 4 | 2.10 | 2.04–2.19 | 199 | LiOsN2 |
| Li–N | 5 | 2.17 | 2.06–2.31 | 9 | LiTi2N3 |
| Li–N | 6 | 2.21 | 2.13–2.37 | 29 | LiCu3N3 |

bond,neighbours,"average length, median (Å)","average length, middle 80% (Å)",crystals,example
Mg(II)–Cl,6,2.49,2.45–2.51,27,Na3LiMgCl6

| bond | neighbours | average length, median (Å) | average length, middle 80% (Å) | crystals | example |
| --- | --- | --- | --- | --- | --- |
| Mg–Cl | 4 | 2.33 | 2.30–2.73 | 7 | LiMg2Cl3 |
| Mg–Cl | 6 | 2.48 | 2.45–2.50 | 31 | Na10Mg7Cl24 |

| bond | neighbours | average length, median (Å) | average length, middle 80% (Å) | crystals | example |
| --- | --- | --- | --- | --- | --- |
| Mn(II)–Br | 6 | 2.68 | 2.66–2.69 | 14 | MnBr2 |